## Crystal structure (calculated, ±0.05 eV/atom)

CoSnN
Space group Cmc2_1 (No. 36), 12 atoms in the conventional cell
Cell: a = 3.018 Å, b = 5.226 Å, c = 11.390 Å
Co ×4 at 0.0000 0.6643 0.7278; neighbours 3 N at 1.82 Å
Sn ×4 at 0.0000 0.0032 0.4363; neighbours 6 Sn at 3.02 Å
N ×4 at 0.0000 0.3309 0.6806; neighbours 3 Co at 1.82 Å
Volume 44.9 Å³ per formula unit, formation energy 0.407 eV/atom

* * *

## Crystal structures (±0.05 eV per atom)

### MgAl3
Space group Fm-3m (No. 225), 16 atoms in the conventional cell
Cell: a = 6.588 Å
Mg ×4 at 0.5000 0.5000 0.5000; neighbours 8 Al at 2.85 Å
Al ×4 at 0.5000 0.0000 0.5000; neighbours 8 Al at 2.85 Å
Al ×8 at 0.7500 0.2500 0.7500; neighbours 4 Al at 2.85 Å, 4 Mg at 2.85 Å
Volume 71.5 Å³ per formula unit, formation energy 0.41 eV per formula unit
Same arrangement of atoms: AuBi3, Sn3Bi, Li3Zn

### NaTlN2F6
Space group P1 (No. 1), 10 atoms in the conventional cell
Cell: a = 6.062 Å, b = 6.273 Å, c = 6.417 Å, α = 98.12 °, β = 112.54 °, γ = 112.92 °
Na ×1 at 0.5545 0.8342 0.4057; neighbours 4 F at 2.15–2.17 Å
Tl ×1 at 0.0539 0.1009 0.1436; neighbours 4 F at 2.03 Å
N ×1 at 0.6541 0.3717 0.9578; neighbours 2 F at 1.35 Å
N ×1 at 0.0352 0.5866 0.6695
F ×1 at 0.3922 0.4383 0.2840; neighbours 1 Tl at 2.04 Å, 1 Na at 2.17 Å
F ×1 at 0.6002 0.5509 0.8979; neighbours 1 N at 1.35 Å
F ×1 at 0.1875 0.8669 0.2636; neighbours 1 Tl at 2.04 Å, 1 Na at 2.16 Å
F ×1 at 0.8442 0.0126 0.7817; neighbours 1 Tl at 2.03 Å, 1 Na at 2.15 Å
F ×1 at 0.4052 0.1706 0.8404; neighbours 1 N at 1.35 Å
F ×1 at 0.7730 0.0673 0.2557; neighbours 1 Tl at 2.04 Å, 1 Na at 2.16 Å
Volume 195.1 Å³ per formula unit, formation energy -7.36 eV per formula unit

### PdCu
Space group Pm-3m (No. 221), 2 atoms in the conventional cell
Cell: a = 2.967 Å
Cu ×1 at 0.0000 0.0000 0.0000; neighbours 8 Pd at 2.57 Å, 6 Cu at 2.97 Å
Pd ×1 at 0.5000 0.5000 0.5000; neighbours 8 Cu at 2.57 Å, 6 Pd at 2.97 Å
Volume 26.1 Å³ per formula unit, formation energy -0.30 eV per formula unit
Same arrangement of atoms: ZrIr, WCo, RuGa, LuIr

### PdHf2H2
Space group I4/mmm (No. 139), 10 atoms in the conventional cell
Cell: a = 3.238 Å, c = 11.738 Å
Hf ×4 at 0.5000 0.5000 0.1421; neighbours 4 H at 2.06 Å
H ×4 at 0.0000 0.5000 0.2500; neighbours 4 Hf at 2.06 Å
Pd ×2 at 0.0000 0.0000 0.0000; neighbours 4 Pd at 3.24 Å
Volume 61.6 Å³ per formula unit, formation energy -2.85 eV per formula unit

### LiBS4Cl4O12
Space group P2_1/c (No. 14), 88 atoms in the conventional cell
Cell: a = 8.739 Å, b = 8.227 Å, c = 20.601 Å, β = 91.91 °
Li ×4 at 0.9177 0.2513 0.4363; neighbours 6 O at 2.00–2.15 Å
B ×4 at 0.6432 0.7525 0.0895; neighbours 4 O at 1.46–1.48 Å
S ×4 at 0.1920 0.5208 0.4399; neighbours 3 O at 1.42–1.53 Å, 1 Cl at 1.98 Å
S ×4 at 0.6094 0.3245 0.3479; neighbours 3 O at 1.42–1.54 Å, 1 Cl at 1.99 Å
S ×4 at 0.7714 0.6020 0.9870; neighbours 3 O at 1.42–1.53 Å, 1 Cl at 1.99 Å
S ×4 at 0.1502 0.1227 0.3248; neighbours 3 O at 1.42–1.53 Å, 1 Cl at 1.99 Å
Cl ×4 at 0.2520 0.8083 0.8778; neighbours 1 S at 1.98 Å
Cl ×4 at 0.3665 0.2986 0.0808; neighbours 1 S at 1.99 Å
Cl ×4 at 0.9479 0.7481 0.7465; neighbours 1 S at 1.99 Å
Cl ×4 at 0.5693 0.3174 0.7708; neighbours 1 S at 1.99 Å
O ×4 at 0.3312 0.0919 0.9432; neighbours 1 B at 1.47 Å, 1 S at 1.53 Å
O ×4 at 0.2706 0.2534 0.8484; neighbours 1 B at 1.46 Å, 1 S at 1.53 Å
O ×4 at 0.7675 0.3093 0.3646; neighbours 1 S at 1.42 Å, 1 Li at 2.00 Å
O ×4 at 0.9389 0.9436 0.0888; neighbours 1 S at 1.42 Å, 1 Li at 2.09 Å
O ×4 at 0.5453 0.4795 0.3344; neighbours 1 S at 1.42 Å
O ×4 at 0.0964 0.2026 0.5081; neighbours 1 S at 1.42 Å, 1 Li at 2.15 Å
O ×4 at 0.1848 0.9053 0.0018; neighbours 1 S at 1.42 Å, 1 Li at 2.03 Å
O ×4 at 0.2130 0.5648 0.0281; neighbours 1 S at 1.42 Å, 1 Li at 2.06 Å
O ×4 at 0.7793 0.0146 0.7029; neighbours 1 S at 1.42 Å
O ×4 at 0.4793 0.7362 0.0995; neighbours 1 B at 1.46 Å, 1 S at 1.54 Å
O ×4 at 0.0390 0.0975 0.3729; neighbours 1 S at 1.43 Å, 1 Li at 2.13 Å
O ×4 at 0.6771 0.8881 0.5479; neighbours 1 B at 1.48 Å, 1 S at 1.53 Å
Volume 370.1 Å³ per formula unit, formation energy -31.07 eV per formula unit

### MoW3Se8
Space group P3m1 (No. 156), 12 atoms in the conventional cell
Cell: a = 3.277 Å, c = 34.893 Å
Mo ×1 at 0.6667 0.3333 0.2830; neighbours 6 Se at 2.52 Å
W ×1 at 0.3333 0.6667 0.0975; neighbours 6 Se at 2.52 Å
W ×1 at 0.3333 0.6667 0.4681; neighbours 6 Se at 2.52 Å
W ×1 at 0.6667 0.3333 0.6542; neighbours 6 Se at 2.52 Å
Se ×1 at 0.3333 0.6667 0.3308; neighbours 3 Mo at 2.52 Å
Se ×1 at 0.3333 0.6667 0.7021; neighbours 3 W at 2.52 Å
Se ×1 at 0.6667 0.3333 0.0497; neighbours 3 W at 2.52 Å
Se ×1 at 0.6667 0.3333 0.4202; neighbours 3 W at 2.52 Å
Se ×1 at 0.6667 0.3333 0.1455; neighbours 3 W at 2.53 Å
Se ×1 at 0.6667 0.3333 0.5160; neighbours 3 W at 2.52 Å
Se ×1 at 0.3333 0.6667 0.2353; neighbours 3 Mo at 2.52 Å
Se ×1 at 0.3333 0.6667 0.6063; neighbours 3 W at 2.53 Å
Volume 324.5 Å³ per formula unit, formation energy -7.77 eV per formula unit
Same arrangement of atoms: MoW3S8

### CsMg6CoO8
Space group P1 (No. 1), 16 atoms in the conventional cell
Cell: a = 4.099 Å, b = 4.101 Å, c = 11.866 Å, α = 93.60 °, β = 94.06 °, γ = 90.15 °
Cs ×1 at 0.5992 0.5898 0.0594; neighbours 6 O at 2.77–3.67 Å
Mg ×1 at 0.9779 0.9800 0.5244; neighbours 6 O at 2.05–2.24 Å
Mg ×1 at 0.4774 0.4797 0.5259; neighbours 6 O at 1.98–2.28 Å
Mg ×1 at 0.0132 0.5177 0.7114; neighbours 6 O at 2.03–2.27 Å
Mg ×1 at 0.9418 0.4466 0.3467; neighbours 5 O at 2.04–2.06 Å
Mg ×1 at 0.5197 0.0114 0.7114; neighbours 6 O at 2.03–2.27 Å
Mg ×1 at 0.4404 0.9480 0.3466; neighbours 5 O at 2.04 Å
Co ×1 at 0.0994 0.0937 0.8782; neighbours 5 O at 1.80–2.35 Å
O ×1 at 0.0144 0.0125 0.7089; neighbours 1 Co at 2.02 Å, 5 Mg at 2.03–2.18 Å
O ×1 at 0.9382 0.9448 0.3348; neighbours 5 Mg at 2.05–2.24 Å, 1 Cs at 3.67 Å
O ×1 at 0.5106 0.5091 0.6935; neighbours 5 Mg at 1.98–2.07 Å
O ×1 at 0.4384 0.4450 0.3333; neighbours 5 Mg at 2.05–2.28 Å, 1 Cs at 3.45 Å
O ×1 at 0.0417 0.5283 0.8932; neighbours 2 Co at 1.80–2.35 Å, 1 Mg at 2.15 Å, 2 Cs at 2.77–2.91 Å
O ×1 at 0.9761 0.4791 0.5196; neighbours 6 Mg at 2.04–2.27 Å
O ×1 at 0.5346 0.0358 0.8932; neighbours 2 Co at 1.80–2.35 Å, 1 Mg at 2.15 Å, 2 Cs at 2.77–2.91 Å
O ×1 at 0.4768 0.9785 0.5196; neighbours 6 Mg at 2.04–2.27 Å
Volume 198.6 Å³ per formula unit, formation energy -40.11 eV per formula unit

### W3H8N2SeO12
Space group P6_3 (No. 173), 52 atoms in the conventional cell
Cell: a = 7.210 Å, c = 12.086 Å
H ×2 at 0.3333 0.6667 0.6509; neighbours 1 N at 1.03 Å
H ×6 at 0.5103 0.2554 0.6458; neighbours 1 N at 1.04 Å
H ×2 at 0.3333 0.6667 0.0330; neighbours 1 N at 1.02 Å
H ×6 at 0.8203 0.4268 0.2644; neighbours 1 N at 1.03 Å
W ×6 at 0.8033 0.1434 0.8962; neighbours 6 O at 1.72–2.18 Å
Se ×2 at 0.0000 0.0000 0.1626; neighbours 3 O at 1.71 Å
N ×2 at 0.3333 0.6667 0.7357; neighbours 4 H at 1.03 Å
N ×2 at 0.3333 0.6667 0.1172; neighbours 4 H at 1.02–1.04 Å
O ×6 at 0.1939 0.4090 0.5336; neighbours 1 W at 1.72 Å
O ×6 at 0.0851 0.5499 0.3476; neighbours 2 W at 1.86–2.03 Å
O ×6 at 0.1283 0.8811 0.2227; neighbours 1 Se at 1.71 Å, 1 W at 2.18 Å
O ×6 at 0.1184 0.2496 0.9076; neighbours 2 W at 1.82–2.01 Å
Volume 272.0 Å³ per formula unit, formation energy -36.43 eV per formula unit